# Relaxed crystal structures (computed, machine-learned potential, ±1.2 kcal/mol per atom)

Ho2Co17
Space group R-3m (No. 166), 57 atoms in the conventional cell
Cell: a = 8.268 Å, c = 12.094 Å
Ho ×6 at 0.3333 0.6667 0.3231; neighbours 19 Co at 2.95–3.20 Å, 4 Ho at 3.78–4.78 Å
Co ×9 at 0.8333 0.6667 0.1667; neighbours 10 Co at 2.37–2.53 Å, 2 Ho at 3.20 Å
Co ×18 at 0.9568 0.3333 0.3333; neighbours 10 Co at 2.37–2.67 Å, 2 Ho at 2.95 Å
Co ×18 at 0.1656 0.3313 0.1801; neighbours 9 Co at 2.38–2.58 Å, 3 Ho at 2.96–3.16 Å
Co ×6 at 0.3333 0.6667 0.5705; neighbours 13 Co at 2.33–2.67 Å, 1 Ho at 2.99 Å
Volume 238.6 Å³ per formula unit, formation energy -41 kcal/mol
Same arrangement of atoms: Th2Fe17, Sm2Co17, Dy2Co17, Sm2Fe17

Ho4Co
Space group Fd-3m (No. 227), 40 atoms in the conventional cell, origin choice 2
Cell: a = 10.421 Å
Ho ×32 at 0.2610 0.7610 0.2610; neighbours 1 Co at 2.45 Å, 12 Ho at 3.36–4.01 Å
Co ×8 at 0.8750 0.8750 0.3750; neighbours 4 Ho at 2.45 Å
Volume 141.5 Å³ per formula unit, formation energy 39 kcal/mol
Same arrangement of atoms: Lu4Fe, Pr4Re, Pr4Ir, Pr4Ru

Ho3Co
Space group Pnma (No. 62), 16 atoms in the conventional cell
Cell: a = 6.923 Å, b = 9.224 Å, c = 6.167 Å
Ho ×8 at 0.1758 0.5656 0.1727; neighbours 3 Co at 2.74–3.23 Å, 11 Ho at 3.40–3.83 Å
Ho ×4 at 0.5408 0.7500 0.8630; neighbours 3 Co at 2.64–3.81 Å, 12 Ho at 3.46–3.83 Å
Co ×4 at 0.3863 0.7500 0.4551; neighbours 9 Ho at 2.64–3.81 Å
Volume 98.4 Å³ per formula unit, formation energy -15 kcal/mol

HoCoIn5
Space group P4/mmm (No. 123), 7 atoms in the conventional cell
Cell: a = 4.502 Å, c = 7.367 Å
Ho ×1 at 0.0000 0.0000 0.0000; neighbours 12 In at 3.18 Å, 2 Co at 3.68 Å, 4 Ho at 4.50 Å
In ×4 at 0.0000 0.5000 0.3048; neighbours 2 Co at 2.67 Å, 7 In at 2.88–3.18 Å, 2 Ho at 3.18 Å
In ×1 at 0.5000 0.5000 0.0000; neighbours 8 In at 3.18 Å, 4 Ho at 3.18 Å
Co ×1 at 0.0000 0.0000 0.5000; neighbours 8 In at 2.67 Å, 2 Ho at 3.68 Å
Volume 149.3 Å³ per formula unit, formation energy -59 kcal/mol
Same arrangement of atoms: UNiGa5, YRhIn5, TmCoIn5, ErCoGa5

Ho6Co2In
Space group Immm (No. 71), 36 atoms in the conventional cell
Cell: a = 9.263 Å, b = 9.425 Å, c = 9.953 Å
Ho ×8 at 0.3025 0.0000 0.3169; neighbours 3 Co at 2.73–2.86 Å, 10 Ho at 3.33–3.66 Å, 1 In at 3.34 Å
Ho ×8 at 0.7870 0.6887 0.5000; neighbours 3 Co at 2.89–3.15 Å, 2 In at 3.20–3.54 Å, 10 Ho at 3.44–3.95 Å
Ho ×8 at 0.5000 0.7101 0.7340; neighbours 2 Co at 2.77–3.12 Å, 2 In at 3.06–3.31 Å, 12 Ho at 3.33–4.70 Å
In ×2 at 0.0000 0.0000 0.5000; neighbours 12 Ho at 3.31–3.54 Å
In ×2 at 0.0000 0.0000 0.0000; neighbours 8 Ho at 3.06–3.20 Å, 2 Co at 3.47 Å
Co ×4 at 0.5000 0.0000 0.1137; neighbours 1 Co at 2.26 Å, 8 Ho at 2.73–3.12 Å
Co ×4 at 0.0000 0.3683 0.0000; neighbours 1 Co at 2.48 Å, 8 Ho at 2.77–3.15 Å, 1 In at 3.47 Å
Volume 217.2 Å³ per formula unit, formation energy -62 kcal/mol

Ho2CoIn8
Space group P4/mmm (No. 123), 11 atoms in the conventional cell
Cell: a = 4.519 Å, c = 11.899 Å
Ho ×2 at 0.0000 0.0000 0.6922; neighbours 12 In at 3.17–3.22 Å, 1 Co at 3.66 Å, 5 Ho at 4.52–4.57 Å
In ×4 at 0.5000 0.0000 0.8793; neighbours 2 Co at 2.68 Å, 7 In at 2.87–3.20 Å, 2 Ho at 3.17 Å
In ×2 at 0.5000 0.0000 0.5000; neighbours 8 In at 3.20–3.22 Å, 4 Ho at 3.22 Å
In ×2 at 0.5000 0.5000 0.6925; neighbours 8 In at 3.17–3.22 Å, 4 Ho at 3.20 Å
Co ×1 at 0.0000 0.0000 0.0000; neighbours 8 In at 2.68 Å, 2 Ho at 3.66 Å
Volume 243.0 Å³ per formula unit, formation energy -109 kcal/mol
Same arrangement of atoms: Ho2FeGa8, Lu2FeGa8, Sm2CoIn8, Dy2FeGa8

Ho8CoIn3
Space group P6_3mc (No. 186), 24 atoms in the conventional cell
Cell: a = 10.257 Å, c = 6.823 Å
Ho ×6 at 0.0649 0.5325 0.0057; neighbours 2 Co at 2.83–4.01 Å, 4 In at 3.22–3.74 Å, 10 Ho at 3.27–4.13 Å
Ho ×6 at 0.3544 0.1772 0.2150; neighbours 1 Co at 2.81 Å, 4 In at 3.04–3.66 Å, 11 Ho at 3.27–4.64 Å
Ho ×2 at 0.3333 0.6667 0.3912; neighbours 1 Co at 2.67 Å, 3 In at 3.17 Å, 9 Ho at 3.55–3.62 Å
Ho ×2 at 0.0000 0.0000 0.9928; neighbours 6 In at 3.35–3.40 Å, 8 Ho at 3.41–3.67 Å
In ×6 at 0.6727 0.8364 0.2499; neighbours 11 Ho at 3.04–3.74 Å
Co ×2 at 0.3333 0.6667 0.7830; neighbours 10 Ho at 2.67–4.01 Å
Volume 310.8 Å³ per formula unit, formation energy -118 kcal/mol
Same arrangement of atoms: Lu8CoIn3, Er8CoGa3, Tm8CoIn3, Er8CoIn3

HoCo2In
Space group Pmma (No. 51), 8 atoms in the conventional cell
Cell: a = 4.957 Å, b = 4.022 Å, c = 7.034 Å
Ho ×2 at 0.7500 0.0000 0.2139; neighbours 7 Co at 2.67–3.10 Å, 6 In at 3.23 Å, 6 Ho at 3.90–4.73 Å
In ×2 at 0.7500 0.5000 0.8530; neighbours 4 Co at 2.72–2.78 Å, 6 Ho at 3.23 Å, 2 In at 3.23 Å
Co ×2 at 0.0000 0.5000 0.5000; neighbours 6 Co at 2.45–2.48 Å, 2 In at 2.78 Å, 4 Ho at 3.10 Å
Co ×2 at 0.7500 0.0000 0.5930; neighbours 6 Co at 2.45–2.80 Å, 3 Ho at 2.67–2.83 Å, 2 In at 2.72 Å
Volume 70.1 Å³ per formula unit, formation energy -30 kcal/mol